Crystal structures (calculated, from a machine-learned potential, ±3 kJ/mol per atom)

KLaTiO4
Space group P4/nmm (No. 129), 14 atoms in the conventional cell, origin choice 2
Cell: a = 3.826 Å, c = 13.379 Å
K ×2 at 0.2500 0.2500 0.4063; neighbours 9 O at 2.72–3.05 Å
La ×2 at 0.2500 0.2500 0.1062; neighbours 9 O at 2.36–2.75 Å
Ti ×2 at 0.7500 0.7500 0.2591; neighbours 6 O at 1.74–2.52 Å
O ×4 at 0.2500 0.7500 0.2285; neighbours 2 Ti at 1.96 Å, 2 La at 2.52 Å, 2 K at 3.05 Å
O ×2 at 0.2500 0.2500 0.6112; neighbours 1 Ti at 1.74 Å, 5 K at 2.72–2.74 Å
O ×2 at 0.2500 0.2500 0.9295; neighbours 5 La at 2.36–2.75 Å, 1 Ti at 2.52 Å
Volume 97.9 Å³ per formula unit, formation energy -2217 kJ/mol

---

KLaZrTiO6
Space group F-43m (No. 216), 40 atoms in the conventional cell
Cell: a = 7.994 Å
K ×4 at 0.5000 0.5000 0.5000; neighbours 12 O at 2.83 Å
La ×4 at 0.0000 0.0000 0.0000; neighbours 12 O at 2.83 Å
Zr ×4 at 0.2500 0.7500 0.7500; neighbours 6 O at 2.06 Å
Ti ×4 at 0.7500 0.7500 0.7500; neighbours 6 O at 1.94 Å
O ×24 at 0.2500 0.7500 0.0074; neighbours 1 Ti at 1.94 Å, 1 Zr at 2.06 Å, 2 La at 2.83 Å, 2 K at 2.83 Å
Volume 127.7 Å³ per formula unit, formation energy -3245 kJ/mol
Same arrangement of atoms: SrCrInNbO6, SrCaHfWO6, BaCaInNbO6, BaSrNdCrO6

---

KLa5V2O13
Space group C2/m (No. 12), 84 atoms in the conventional cell
Cell: a = 20.102 Å, b = 5.916 Å, c = 12.531 Å, β = 118.17 °
K ×4 at 0.0000 0.7509 0.5000; neighbours 8 O at 2.70–2.84 Å
La ×4 at 0.2627 0.5000 0.7568; neighbours 7 O at 2.36–2.68 Å
La ×4 at 0.8092 0.0000 0.0870; neighbours 7 O at 2.37–2.79 Å
La ×4 at 0.8340 0.5000 0.6137; neighbours 7 O at 2.30–2.65 Å
La ×4 at 0.3914 0.0000 0.9429; neighbours 8 O at 2.46–2.74 Å
La ×4 at 0.9691 0.0000 0.8336; neighbours 7 O at 2.36–2.79 Å
V ×4 at 0.8454 0.0000 0.4456; neighbours 4 O at 1.68–1.74 Å
V ×4 at 0.0589 0.5000 0.7580; neighbours 4 O at 1.68–1.73 Å
O ×8 at 0.3627 0.2503 0.7697; neighbours 4 La at 2.30–2.46 Å
O ×8 at 0.7887 0.2341 0.4299; neighbours 1 V at 1.74 Å, 3 La at 2.57–2.65 Å
O ×4 at 0.8731 0.0000 0.3387; neighbours 1 V at 1.68 Å, 1 La at 2.79 Å, 2 K at 2.81 Å
O ×8 at 0.9237 0.7347 0.1504; neighbours 1 V at 1.73 Å, 3 La at 2.58–2.74 Å
O ×8 at 0.2833 0.2537 0.9175; neighbours 4 La at 2.36–2.53 Å
O ×4 at 0.9664 0.5000 0.6481; neighbours 1 V at 1.71 Å, 1 La at 2.49 Å, 2 K at 2.70 Å
O ×4 at 0.9208 0.0000 0.5853; neighbours 1 V at 1.69 Å, 2 K at 2.73 Å, 1 La at 2.79 Å
O ×4 at 0.1149 0.5000 0.6920; neighbours 1 V at 1.68 Å, 1 La at 2.68 Å, 2 K at 2.84 Å
O ×4 at 0.0000 0.7560 0.0000; neighbours 4 La at 2.36–2.47 Å
Volume 328.5 Å³ per formula unit, formation energy -6753 kJ/mol

---

KLaW2O8
Space group I-4 (No. 82), 24 atoms in the conventional cell
Cell: a = 5.433 Å, c = 11.865 Å
K ×2 at 0.5000 0.0000 0.7500; neighbours 8 O at 2.64–2.68 Å
La ×2 at 0.5000 0.5000 0.0000; neighbours 8 O at 2.51–2.55 Å
W ×2 at 0.0000 0.5000 0.7500; neighbours 4 O at 1.79 Å
W ×2 at 0.5000 0.5000 0.5000; neighbours 4 O at 1.78 Å
O ×8 at 0.6550 0.2677 0.5788; neighbours 1 W at 1.78 Å, 1 La at 2.55 Å, 1 K at 2.64 Å
O ×8 at 0.2353 0.6291 0.8368; neighbours 1 W at 1.79 Å, 1 La at 2.51 Å, 1 K at 2.68 Å
Volume 175.1 Å³ per formula unit, formation energy -3125 kJ/mol
Same arrangement of atoms: LiNdMo2O8

---

K3LaP2S8
Space group P2_1/c (No. 14), 56 atoms in the conventional cell
Cell: a = 9.095 Å, b = 16.917 Å, c = 9.438 Å, β = 90.55 °
K ×4 at 0.2697 0.4731 0.0156; neighbours 9 S at 3.10–3.80 Å
K ×4 at 0.3792 0.2128 0.1240; neighbours 8 S at 3.24–3.77 Å
K ×4 at 0.1217 0.7038 0.8787; neighbours 9 S at 3.17–3.88 Å
La ×4 at 0.2259 0.5143 0.4691; neighbours 9 S at 2.90–3.29 Å
P ×4 at 0.9902 0.6047 0.2519; neighbours 4 S at 2.00–2.06 Å
P ×4 at 0.5227 0.4002 0.2751; neighbours 4 S at 2.00–2.07 Å
S ×4 at 0.3383 0.6596 0.5923; neighbours 1 P at 2.04 Å, 1 La at 2.90 Å, 3 K at 3.42–3.63 Å
S ×4 at 0.5644 0.3737 0.0726; neighbours 1 P at 2.00 Å, 4 K at 3.12–3.24 Å
S ×4 at 0.9596 0.8715 0.9630; neighbours 1 P at 2.05 Å, 2 La at 3.02–3.10 Å, 2 K at 3.30–3.49 Å
S ×4 at 0.0482 0.9847 0.2540; neighbours 1 P at 2.06 Å, 2 La at 3.15–3.29 Å, 3 K at 3.25–3.64 Å
S ×4 at 0.5374 0.9797 0.8158; neighbours 1 P at 2.07 Å, 2 La at 3.00–3.19 Å, 3 K at 3.39–3.80 Å
S ×4 at 0.3112 0.1304 0.8196; neighbours 1 P at 2.04 Å, 1 La at 2.93 Å, 3 K at 3.25–3.38 Å
S ×4 at 0.2081 0.8787 0.7178; neighbours 1 P at 2.03 Å, 1 La at 2.99 Å, 3 K at 3.20–3.57 Å
S ×4 at 0.8666 0.8254 0.6288; neighbours 1 P at 2.00 Å, 5 K at 3.10–3.88 Å
Volume 363.0 Å³ per formula unit, formation energy -1724 kJ/mol

---

KLaP2S6
Space group P2_1/c (No. 14), 40 atoms in the conventional cell
Cell: a = 11.894 Å, b = 7.516 Å, c = 11.322 Å, β = 109.91 °
K ×4 at 0.1299 0.9059 0.3752; neighbours 8 S at 3.19–3.57 Å
La ×4 at 0.3490 0.3934 0.5957; neighbours 9 S at 2.99–3.19 Å
P ×4 at 0.3263 0.6010 0.2531; neighbours 3 S at 2.01–2.04 Å, 1 P at 2.21 Å
P ×4 at 0.2068 0.1177 0.7647; neighbours 3 S at 1.99–2.02 Å, 1 P at 2.21 Å
S ×4 at 0.6772 0.8083 0.6405; neighbours 1 P at 2.02 Å, 2 La at 3.00–3.17 Å, 1 K at 3.19 Å
S ×4 at 0.7801 0.2875 0.3568; neighbours 1 P at 2.01 Å, 1 La at 2.99 Å, 2 K at 3.20–3.28 Å
S ×4 at 0.1112 0.4772 0.3650; neighbours 1 P at 1.99 Å, 1 La at 3.19 Å, 2 K at 3.23–3.25 Å
S ×4 at 0.4442 0.4841 0.1821; neighbours 1 P at 2.04 Å, 2 La at 3.00–3.09 Å
S ×4 at 0.8749 0.7990 0.4123; neighbours 1 P at 2.01 Å, 1 La at 3.00 Å, 2 K at 3.29 Å
S ×4 at 0.5906 0.1856 0.0679; neighbours 1 P at 2.03 Å, 2 La at 3.05–3.11 Å, 1 K at 3.57 Å
Volume 237.9 Å³ per formula unit, formation energy -1154 kJ/mol